# Relaxed crystal structure (computed, ±0.05 eV per atom)

K3As
Space group P6_3/mmc (No. 194), 8 atoms in the conventional cell
Cell: a = 5.757 Å, c = 10.200 Å
K ×4 at 0.3333 0.6667 0.9196
K ×2 at 0.0000 0.0000 0.2500
As ×2 at 0.6667 0.3333 0.7500
Volume 146.4 Å³ per formula unit, formation energy -1.65 eV per formula unit
Same arrangement of atoms: Cu3P, K3Bi, Na3P, K3Sb